## Crystal structures (computed, ±0.05 eV per atom)

CoFeTi4S8
Space group P-1 (No. 2), 14 atoms in the conventional cell
Cell: a = 5.903 Å, b = 6.628 Å, c = 6.778 Å, α = 104.81 °, β = 90.00 °, γ = 116.23 °
Ti ×2 at 0.7299 0.9894 0.3731; neighbours 6 S at 2.41–2.47 Å
Ti ×2 at 0.7321 0.9911 0.8721; neighbours 6 S at 2.41–2.49 Å
Fe ×1 at 0.0000 0.5000 0.0000; neighbours 6 S at 2.39–2.44 Å
Co ×1 at 0.0000 0.5000 0.5000; neighbours 6 S at 2.37–2.42 Å
S ×2 at 0.9609 0.7525 0.3158; neighbours 1 Co at 2.41 Å, 1 Fe at 2.44 Å, 3 Ti at 2.46–2.49 Å
S ×2 at 0.4511 0.7371 0.0589; neighbours 1 Fe at 2.39 Å, 3 Ti at 2.41–2.43 Å
S ×2 at 0.9613 0.7534 0.8108; neighbours 1 Co at 2.42 Å, 1 Fe at 2.44 Å, 3 Ti at 2.46–2.49 Å
S ×2 at 0.4468 0.7363 0.5594; neighbours 1 Co at 2.37 Å, 3 Ti at 2.41 Å
Volume 228.0 Å³ per formula unit, formation energy -18.09 eV per formula unit

FeCoSb4
Space group P2/m (No. 10), 6 atoms in the conventional cell
Cell: a = 5.708 Å, b = 3.231 Å, c = 6.442 Å, β = 90.14 °
Fe ×1 at 0.0000 0.0000 0.0000; neighbours 6 Sb at 2.54–2.57 Å, 2 Fe at 3.23 Å
Co ×1 at 0.5000 0.5000 0.5000; neighbours 6 Sb at 2.55 Å, 2 Co at 3.23 Å
Sb ×2 at 0.3089 0.5000 0.8565; neighbours 1 Co at 2.55 Å, 2 Fe at 2.57 Å, 3 Sb at 2.86–3.23 Å
Sb ×2 at 0.8078 0.0000 0.6433; neighbours 1 Fe at 2.54 Å, 2 Co at 2.56 Å, 3 Sb at 2.87–3.23 Å
Volume 118.8 Å³ per formula unit, formation energy -0.91 eV per formula unit